# Relaxed crystal structures (calculated, ±0.05 eV/atom)

Dy4RhIn
Space group F-43m (No. 216), 96 atoms in the conventional cell
Cell: a = 13.485 Å
Dy ×24 at 0.5587 0.2500 0.2500
Dy ×24 at 0.5000 0.5000 0.1871
Dy ×16 at 0.5999 0.0999 0.9001
In ×16 at 0.3324 0.3324 0.1676
Rh ×16 at 0.6084 0.1084 0.1084
Volume 153.3 Å³ per formula unit, formation energy -0.581 eV/atom
Same arrangement of atoms: Nd4PdCd, Dy4PtCd, Ce4PdCd, MgCe4Ru

Rb2NaSbBr6
Space group Fm-3m (No. 225), 40 atoms in the conventional cell
Cell: a = 11.131 Å
Rb ×8 at 0.7500 0.2500 0.2500
Na ×4 at 0.5000 0.0000 0.0000
Sb ×4 at 0.5000 0.5000 0.0000
Br ×24 at 0.7475 0.5000 0.0000
Volume 344.8 Å³ per formula unit, formation energy -1.410 eV/atom
Same arrangement of atoms: K2NaScI6, Rb2TlScI6, K2AgYF6, Pb2FeNbO6

C3OF2
Space group P2_1/c (No. 14), 24 atoms in the conventional cell
Cell: a = 6.465 Å, b = 5.295 Å, c = 8.788 Å, β = 107.21 °
C ×4 at 0.7801 0.4634 0.9056
C ×4 at 0.9506 0.2825 0.8973
C ×4 at 0.8261 0.8364 0.5026
O ×4 at 0.9095 0.0956 0.8141
F ×4 at 0.3221 0.1741 0.9848
F ×4 at 0.5831 0.4132 0.8150
Volume 71.8 Å³ per formula unit, formation energy -0.777 eV/atom

CsScUSe5
Space group Cmcm (No. 63), 32 atoms in the conventional cell
Cell: a = 3.999 Å, b = 21.289 Å, c = 10.635 Å
Cs ×4 at 0.0000 0.8405 0.7500
Sc ×4 at 0.0000 0.0000 0.0000
U ×4 at 0.0000 0.6188 0.7500
Se ×8 at 0.5000 0.7030 0.8610
Se ×8 at 0.5000 0.9146 0.9853
Se ×4 at 0.5000 0.5206 0.7500
Volume 226.3 Å³ per formula unit, formation energy -1.598 eV/atom

---

# Dy2Rh3Si5 polymorphs (±7 meV/atom)

a) Ibam, 160.6 Å³ per formula unit, energy above the lowest 5 meV/atom; a = 9.788 Å, b = 11.551 Å, c = 5.681 Å
   Dy (0.269, 0.132, 0.500): 10 Si at 2.93–3.17 Å, 7 Rh at 3.06–3.37 Å, 4 Dy at 3.95–4.17 Å
   Si (0.841, 0.896, 0.000): 3 Rh at 2.32–2.43 Å, 2 Si at 2.50 Å, 4 Dy at 2.93–3.13 Å
   Si (0.500, 0.721, 0.750): 3 Rh at 2.39–2.55 Å, 2 Si at 2.50 Å, 4 Dy at 3.16 Å
   Si (0.500, 0.000, 0.750): 4 Rh at 2.40 Å, 4 Dy at 3.08 Å
   Rh (0.500, 0.500, 0.250): 6 Si at 2.43–2.55 Å, 2 Rh at 2.84 Å, 4 Dy at 3.36 Å
   Rh (0.392, 0.140, 0.000): 5 Si at 2.32–2.40 Å, 5 Dy at 3.06–3.37 Å, 2 Rh at 3.54 Å
b) C2/c, 160.1 Å³ per formula unit, energy above the lowest 0 meV/atom; a = 11.013 Å, b = 11.714 Å, c = 5.633 Å, β = 118.2 °
   Dy (0.268, 0.134, 0.761): 10 Si at 2.96–3.29 Å, 7 Rh at 3.04–3.46 Å, 4 Dy at 3.88–4.22 Å
   Si (0.837, 0.896, 0.837): 3 Rh at 2.34–2.47 Å, 2 Si at 2.50 Å, 4 Dy at 2.96–3.15 Å
   Si (0.500, 0.710, 0.750): 3 Rh at 2.34–2.44 Å, 2 Si at 2.50 Å, 4 Dy at 3.05–3.29 Å
   Si (0.500, 0.012, 0.750): 4 Rh at 2.36–2.40 Å, 4 Dy at 2.96–3.22 Å
   Si (0.500, 0.276, 0.750): 3 Rh at 2.46–2.64 Å, 2 Si at 2.51 Å, 4 Dy at 3.08–3.17 Å
   Rh (0.600, 0.860, 0.627): 5 Si at 2.34–2.46 Å, 5 Dy at 3.04–3.46 Å, 1 Rh at 3.10 Å
   Rh (0.500, 0.502, 0.750): 6 Si at 2.41–2.64 Å, 2 Rh at 2.82 Å, 4 Dy at 3.30–3.39 Å

---

# Mixtures of solids and their lowest-energy products at 0 K

Dy2S3 + In: no products of lower energy found
AcCl3 + RhCl3: no products of lower energy found
ZnSe + 3 Na2Se → Na6ZnSe4   -0.16 ± 0.3 eV
TiS2 + 2 Sr → Ti + 2 SrS   -5.70 ± 0.17 eV
7 TlI3 + 7 Sn → Tl4SnI6 + 3 TlSn2I5   -10.86 ± 0.7 eV
3 OsO2 + 4 Pr → 3 Os + 2 Pr2O3   -28.41 ± 0.3 eV

---

2 Dy2S3 + 3 Ce ⟶ Dy + 3 CeS + 3 DyS
Formation energies (kcal/mol): Dy2S3 −276.4; Ce 0.0; Dy 0.0; CeS −109.6; DyS −105.6.
ΔE = 1×(0.0) + 3×(−109.6) + 3×(−105.6) − 2×(−276.4) − 3×(0.0) ≈ −93 ± 10 kcal/mol

Pm2S3 + Y ⟶ 2 PmS + YS
Formation energies (kcal/mol): Pm2S3 −272.2; Y 0.0; PmS −110.5; YS −105.4.
ΔE = 2×(−110.5) + 1×(−105.4) − 1×(−272.2) − 1×(0.0) ≈ −54 ± 5 kcal/mol

HgS + Fe ⟶ Hg + FeS
Formation energies (kcal/mol): HgS −11.6; Fe 0.0; Hg 0.0; FeS −21.4.
ΔE = 1×(0.0) + 1×(−21.4) − 1×(−11.6) − 1×(0.0) ≈ −10 ± 2 kcal/mol

2 TbI3 + 9 Mg ⟶ 3 MgI2 + 2 Mg3Tb
Formation energies (kcal/mol): TbI3 −138.5; Mg 0.0; MgI2 −87.8; Mg3Tb −8.1.
ΔE = 3×(−87.8) + 2×(−8.1) − 2×(−138.5) − 9×(0.0) ≈ −3 ± 8 kcal/mol